## Relaxed crystal structures (computed, machine-learned potential, ±1.2 kcal/mol per atom)

### AlTi2N
Space group P6_3/mmc (No. 194), 8 atoms in the conventional cell
Cell: a = 2.977 Å, c = 13.571 Å
Ti ×4 at 0.3333 0.6667 0.0859; neighbours 3 N at 2.08 Å, 3 Al at 2.81 Å, 3 Ti at 2.90 Å
Al ×2 at 0.3333 0.6667 0.7500; neighbours 6 Ti at 2.81 Å, 6 Al at 2.98 Å
N ×2 at 0.0000 0.0000 0.0000; neighbours 6 Ti at 2.08 Å
Volume 52.1 Å³ per formula unit, formation energy -111 kcal/mol
Same arrangement of atoms: GaV2N

### Tm3AlN
Space group Pm-3m (No. 221), 5 atoms in the conventional cell
Cell: a = 4.665 Å
Tm ×3 at 0.0000 0.0000 0.5000; neighbours 2 N at 2.33 Å, 4 Al at 3.30 Å, 8 Tm at 3.30 Å
Al ×1 at 0.5000 0.5000 0.5000; neighbours 12 Tm at 3.30 Å
N ×1 at 0.0000 0.0000 0.0000; neighbours 6 Tm at 2.33 Å
Volume 101.5 Å³ per formula unit, formation energy -117 kcal/mol
Same arrangement of atoms: Sm3AlC, Sm3TlC, Sc3AlC, Ca3SbP

### AlVN2
Space group Pna2_1 (No. 33), 16 atoms in the conventional cell
Cell: a = 5.575 Å, b = 6.499 Å, c = 4.893 Å
Al ×4 at 0.5793 0.8745 0.9994; neighbours 4 N at 1.88 Å
V ×4 at 0.5825 0.3783 0.9847; neighbours 4 N at 1.97–2.04 Å
N ×4 at 0.5744 0.8834 0.3852; neighbours 2 Al at 1.88 Å, 2 V at 1.97 Å
N ×4 at 0.5936 0.3641 0.4007; neighbours 2 Al at 1.89 Å, 2 V at 1.98–2.04 Å
Volume 44.3 Å³ per formula unit, formation energy -92 kcal/mol

* * *

## Relaxed crystal structures (±0.05 eV per atom)

### AlV4N3
Space group P6_3/mmc (No. 194), 16 atoms in the conventional cell
Cell: a = 2.786 Å, c = 23.728 Å
Al ×2 at 0.6667 0.3333 0.7500; neighbours 6 Al at 2.79 Å
V ×4 at 0.6667 0.3333 0.9457; neighbours 6 N at 2.05 Å, 6 V at 2.79 Å
V ×4 at 0.6667 0.3333 0.3409; neighbours 3 N at 2.02 Å, 6 V at 2.79 Å
N ×2 at 0.0000 0.0000 0.0000; neighbours 6 V at 2.06 Å
N ×4 at 0.0000 0.0000 0.8922; neighbours 6 V at 2.02–2.05 Å
Volume 79.8 Å³ per formula unit, formation energy −7.42 eV per formula unit

### AlV4N3
Space group P6_3/mmc (No. 194), 16 atoms in the conventional cell
Cell: a = 2.897 Å, c = 22.572 Å
Al ×2 at 0.6667 0.3333 0.7500; neighbours 6 Al at 2.90 Å
V ×4 at 0.6667 0.3333 0.9460; neighbours 6 N at 2.05 Å, 3 V at 2.81 Å
V ×4 at 0.0000 0.0000 0.8462; neighbours 3 N at 1.98 Å, 3 V at 2.81 Å
N ×2 at 0.0000 0.0000 0.0000; neighbours 6 V at 2.07 Å
N ×4 at 0.3333 0.6667 0.8931; neighbours 6 V at 1.98–2.05 Å
Volume 82.0 Å³ per formula unit, formation energy −7.45 eV per formula unit

### Al5WN7
Space group Pna2_1 (No. 33), 104 atoms in the conventional cell
Cell: a = 11.110 Å, b = 20.925 Å, c = 5.206 Å
Al ×4 at 0.0798 0.3061 0.8156; neighbours 4 N at 1.79–2.00 Å
Al ×4 at 0.6498 0.1582 0.2462; neighbours 4 N at 1.78–1.97 Å
Al ×4 at 0.3768 0.2893 0.9526; neighbours 4 N at 1.77–1.88 Å
Al ×4 at 0.8524 0.2777 0.4609; neighbours 3 N at 1.80–1.88 Å
Al ×4 at 0.5513 0.4755 0.4860; neighbours 4 N at 1.83–1.93 Å
Al ×4 at 0.0021 0.5452 0.4636; neighbours 4 N at 1.82–1.96 Å
Al ×4 at 0.1560 0.6470 0.4672; neighbours 5 N at 1.88–2.08 Å
Al ×4 at 0.1824 0.5640 0.9441; neighbours 4 N at 1.88–1.95 Å
Al ×4 at 0.4389 0.6062 0.4629; neighbours 4 N at 1.83–1.90 Å
Al ×4 at 0.3894 0.3638 0.4442; neighbours 4 N at 1.81–1.88 Å
W ×4 at 0.2477 0.4916 0.5066; neighbours 5 N at 1.82–2.22 Å
W ×4 at 0.6119 0.3188 0.5044; neighbours 6 N at 1.84–2.39 Å
N ×4 at 0.2431 0.4072 0.4108; neighbours 1 W at 1.84 Å, 2 Al at 1.87–1.92 Å
N ×4 at 0.2196 0.3016 0.9847; neighbours 3 Al at 1.77 Å
N ×4 at 0.4164 0.5208 0.3491; neighbours 3 Al at 1.90–1.93 Å, 1 W at 2.13 Å
N ×4 at 0.9806 0.6280 0.5585; neighbours 4 Al at 1.82–2.04 Å
N ×4 at 0.4561 0.3507 0.7564; neighbours 3 Al at 1.81–1.86 Å, 1 W at 2.27 Å
N ×4 at 0.9149 0.2865 0.7789; neighbours 4 Al at 1.80–1.89 Å
N ×4 at 0.7807 0.3510 0.3199; neighbours 3 Al at 1.88–1.97 Å, 1 W at 2.21 Å
N ×4 at 0.6442 0.2306 0.4893; neighbours 1 W at 1.88 Å, 2 Al at 1.97–2.00 Å
N ×4 at 0.0834 0.5079 0.7404; neighbours 3 Al at 1.87–1.93 Å, 1 W at 2.22 Å
N ×4 at 0.8405 0.4431 0.8005; neighbours 3 Al at 1.88–2.08 Å, 1 W at 1.99 Å
N ×4 at 0.5339 0.3979 0.3146; neighbours 3 Al at 1.86–1.88 Å, 1 W at 2.11 Å
N ×4 at 0.3177 0.6555 0.3067; neighbours 1 W at 1.84 Å, 2 Al at 1.88–1.99 Å
N ×4 at 0.3065 0.5043 0.8290; neighbours 1 W at 1.82 Å, 2 Al at 1.83–1.95 Å
N ×4 at 0.4298 0.2864 0.2964; neighbours 3 Al at 1.81–1.88 Å, 1 W at 2.39 Å
Volume 151.3 Å³ per formula unit, formation energy −11.37 eV per formula unit

### Y2AlN3
Space group Cmce (No. 64), 48 atoms in the conventional cell
Cell: a = 5.451 Å, b = 10.461 Å, c = 11.082 Å
Y ×8 at 0.5000 0.9725 0.1514; neighbours 7 N at 2.29–2.77 Å
Y ×8 at 0.5000 0.6421 0.0756; neighbours 7 N at 2.36–2.80 Å
Al ×8 at 0.5000 0.7489 0.3365; neighbours 4 N at 1.83–1.90 Å
N ×8 at 0.5000 0.6519 0.4812; neighbours 1 Al at 1.90 Å, 5 Y at 2.29–2.80 Å
N ×8 at 0.5000 0.9261 0.3619; neighbours 1 Al at 1.88 Å, 5 Y at 2.36–2.77 Å
N ×8 at 0.2500 0.6762 0.2500; neighbours 2 Al at 1.83 Å, 4 Y at 2.39–2.76 Å
Volume 79.0 Å³ per formula unit, formation energy −9.79 eV per formula unit